Relaxed crystal structure (calculated, machine-learned potential, ±0.05 eV/atom)

TaCr4Si
Space group P-3m1 (No. 164), 12 atoms in the conventional cell
Cell: a = 4.896 Å, c = 7.605 Å
Ta ×2 at 0.6667 0.3333 0.9345; neighbours 1 Si at 2.76 Å, 12 Cr at 2.84–2.87 Å, 3 Ta at 3.00 Å
Cr ×1 at 0.0000 0.0000 0.5000; neighbours 6 Cr at 2.33 Å, 6 Si at 2.88 Å
Cr ×1 at 0.0000 0.0000 0.0000; neighbours 6 Cr at 2.47 Å, 6 Ta at 2.87 Å
Cr ×6 at 0.8275 0.1725 0.2623; neighbours 6 Cr at 2.33–2.53 Å, 3 Si at 2.72–2.76 Å, 3 Ta at 2.84–2.87 Å
Si ×2 at 0.3333 0.6667 0.4288; neighbours 12 Cr at 2.72–2.88 Å, 1 Ta at 2.76 Å
Volume 79.0 Å³ per formula unit, formation energy 0.073 eV/atom
Same arrangement of atoms: TaCo4Si, TaFe4Si, NbCr4Si, NbFe4Si